# As2O3 with oxides of the alkali metals (computed, machine-learned potential, ±0.07 eV)

element  reaction                 reaction energy per formula unit formed (eV)
Na       Na2O + As2O3 → 2 NaAsO2  -1.29
K        K2O + As2O3 → 2 KAsO2    -1.75
Rb       Rb2O + As2O3 → 2 RbAsO2  -1.81